# Relaxed crystal structures (calculated, ±0.05 eV per atom)

### Li3W4P5O24
Space group Cc (No. 9), 144 atoms in the conventional cell
Cell: a = 16.828 Å, b = 8.423 Å, c = 14.999 Å, β = 118.48 °
Li ×4 at 0.6809 0.5241 0.7232; neighbours 4 O at 1.91–2.10 Å
Li ×4 at 0.8161 0.0240 0.7725; neighbours 4 O at 1.90–2.09 Å
Li ×4 at 0.9638 0.5079 0.9812; neighbours 3 O at 1.98–2.05 Å
P ×4 at 0.5097 0.3226 0.3951; neighbours 4 O at 1.50–1.56 Å
P ×4 at 0.7569 0.4933 0.9556; neighbours 4 O at 1.51–1.54 Å
P ×4 at 0.4999 0.8926 0.2493; neighbours 4 O at 1.52 Å
P ×4 at 0.4885 0.3225 0.1012; neighbours 4 O at 1.50–1.56 Å
P ×4 at 0.7424 0.9943 0.5410; neighbours 4 O at 1.52–1.54 Å
W ×4 at 0.6628 0.8199 0.8178; neighbours 6 O at 1.71–2.08 Å
W ×4 at 0.3979 0.6919 0.0164; neighbours 6 O at 1.71–2.08 Å
W ×4 at 0.6014 0.6946 0.4805; neighbours 6 O at 1.71–2.10 Å
W ×4 at 0.8364 0.3178 0.6800; neighbours 6 O at 1.71–2.08 Å
O ×4 at 0.3158 0.6338 0.0741; neighbours 1 P at 1.53 Å, 1 W at 2.01 Å
O ×4 at 0.4908 0.2273 0.4719; neighbours 1 P at 1.56 Å, 1 Li at 2.05 Å, 1 W at 2.08 Å
O ×4 at 0.4219 0.3259 0.2920; neighbours 1 P at 1.55 Å, 1 W at 2.01 Å, 1 Li at 2.09 Å
O ×4 at 0.4210 0.9999 0.2335; neighbours 1 P at 1.53 Å, 1 W at 1.98 Å
O ×4 at 0.7403 0.9120 0.9535; neighbours 1 P at 1.52 Å, 1 W at 1.98 Å
O ×4 at 0.5289 0.4953 0.4262; neighbours 1 P at 1.52 Å, 1 W at 2.01 Å
O ×4 at 0.4115 0.2438 0.1079; neighbours 1 P at 1.50 Å, 1 W at 2.08 Å
O ×4 at 0.7286 0.6055 0.8647; neighbours 1 P at 1.54 Å, 1 Li at 2.00 Å, 1 W at 2.06 Å
O ×4 at 0.5179 0.7860 0.3390; neighbours 1 P at 1.52 Å, 1 W at 2.06 Å
O ×4 at 0.7292 0.8726 0.7646; neighbours 1 W at 1.71 Å, 1 Li at 1.90 Å
O ×4 at 0.6679 0.6246 0.6004; neighbours 1 W at 1.71 Å, 1 Li at 1.94 Å
O ×4 at 0.4778 0.7953 0.1546; neighbours 1 P at 1.52 Å, 1 W at 2.05 Å
O ×4 at 0.5859 0.2438 0.3868; neighbours 1 P at 1.50 Å, 1 W at 2.08 Å
O ×4 at 0.8495 0.4224 0.9788; neighbours 1 P at 1.54 Å, 1 Li at 2.04 Å, 1 W at 2.08 Å
O ×4 at 0.6511 0.9187 0.5135; neighbours 1 P at 1.53 Å, 1 W at 2.03 Å
O ×4 at 0.4716 0.4973 0.0736; neighbours 1 P at 1.52 Å, 1 W at 1.99 Å
O ×4 at 0.8292 0.1236 0.8966; neighbours 1 W at 1.71 Å, 1 Li at 1.96 Å
O ×4 at 0.7706 0.3755 0.7331; neighbours 1 W at 1.71 Å, 1 Li at 1.91 Å
O ×4 at 0.5831 0.9917 0.2706; neighbours 1 P at 1.53 Å, 1 W at 1.98 Å
O ×4 at 0.5762 0.3206 0.2034; neighbours 1 P at 1.54 Å, 1 W at 2.02 Å, 1 Li at 2.10 Å
O ×4 at 0.5037 0.2302 0.0207; neighbours 1 P at 1.56 Å, 1 Li at 1.98 Å, 1 W at 2.10 Å
O ×4 at 0.7683 0.1068 0.6316; neighbours 1 P at 1.54 Å, 1 Li at 1.99 Å, 1 W at 2.05 Å
O ×4 at 0.6866 0.6391 0.4255; neighbours 1 P at 1.53 Å, 1 W at 2.02 Å
O ×4 at 0.7613 0.4173 0.5453; neighbours 1 P at 1.51 Å, 1 W at 1.99 Å
Volume 467.2 Å³ per formula unit, formation energy -84.48 eV per formula unit

---

### K3HoSi3O9
Space group Pmn2_1 (No. 31), 64 atoms in the conventional cell
Cell: a = 13.766 Å, b = 5.793 Å, c = 12.766 Å
K ×2 at 0.5000 0.6944 0.0610; neighbours 6 O at 2.68–2.90 Å
K ×2 at 0.5000 0.6931 0.8115; neighbours 6 O at 2.75–3.01 Å
K ×2 at 0.0000 0.6672 0.8465; neighbours 9 O at 2.82–3.49 Å
K ×4 at 0.2945 0.1577 0.1256; neighbours 9 O at 2.59–3.24 Å
K ×2 at 0.5000 0.2923 0.6064; neighbours 8 O at 2.66–3.38 Å
Ho ×4 at 0.7589 0.3324 0.4600; neighbours 6 O at 2.21–2.27 Å
Si ×4 at 0.1100 0.8103 0.3676; neighbours 4 O at 1.60–1.67 Å
Si ×4 at 0.6143 0.8356 0.4414; neighbours 4 O at 1.60–1.66 Å
Si ×4 at 0.2866 0.6657 0.2474; neighbours 4 O at 1.60–1.66 Å
O ×4 at 0.6371 0.8312 0.3138; neighbours 2 Si at 1.66 Å, 3 K at 3.20–3.49 Å
O ×4 at 0.7903 0.5897 0.7956; neighbours 1 Si at 1.60 Å, 1 Ho at 2.25 Å, 2 K at 2.62–2.99 Å
O ×4 at 0.6850 0.6825 0.1264; neighbours 1 Si at 1.60 Å, 1 Ho at 2.26 Å, 3 K at 2.68–3.05 Å
O ×4 at 0.3687 0.0939 0.4828; neighbours 1 Si at 1.60 Å, 1 Ho at 2.25 Å, 3 K at 2.66–3.24 Å
O ×4 at 0.3222 0.2165 0.7616; neighbours 2 Si at 1.65 Å, 2 K at 3.18–3.21 Å
O ×2 at 0.0000 0.8273 0.3130; neighbours 2 Si at 1.67 Å, 3 K at 2.73–3.01 Å
O ×4 at 0.1316 0.0475 0.4278; neighbours 1 Si at 1.60 Å, 1 Ho at 2.27 Å, 3 K at 2.78–2.97 Å
O ×4 at 0.6709 0.6377 0.5033; neighbours 1 Si at 1.60 Å, 1 Ho at 2.21 Å, 2 K at 2.59–3.36 Å
O ×4 at 0.8840 0.5801 0.4362; neighbours 1 Si at 1.60 Å, 1 Ho at 2.26 Å, 3 K at 2.75–3.11 Å
O ×2 at 0.0000 0.2369 0.9506; neighbours 2 Si at 1.63 Å, 2 K at 2.82–3.38 Å
Volume 254.5 Å³ per formula unit, formation energy -49.12 eV per formula unit

---

### Ho2FeSi4
Space group Amm2 (No. 38), 14 atoms in the conventional cell
Cell: a = 3.941 Å, b = 4.070 Å, c = 15.066 Å
Ho ×2 at 0.5000 0.0000 0.8965; neighbours 10 Si at 2.88–2.99 Å, 1 Fe at 3.08 Å, 6 Ho at 3.65–4.07 Å
Ho ×2 at 0.0000 0.5000 0.6004; neighbours 10 Si at 2.97–3.18 Å, 4 Fe at 3.15 Å, 6 Ho at 3.65–4.07 Å
Fe ×2 at 0.5000 0.0000 0.6923; neighbours 5 Si at 2.20–2.26 Å, 5 Ho at 3.08–3.15 Å
Si ×2 at 0.5000 0.0000 0.5419; neighbours 1 Fe at 2.26 Å, 2 Si at 2.51 Å, 6 Ho at 2.97–2.99 Å
Si ×2 at 0.0000 0.5000 0.9385; neighbours 2 Si at 2.51 Å, 6 Ho at 2.90–3.18 Å
Si ×2 at 0.5000 0.5000 0.7566; neighbours 2 Fe at 2.25 Å, 4 Ho at 2.93–3.07 Å
Si ×2 at 0.0000 0.0000 0.7574; neighbours 2 Fe at 2.20 Å, 4 Ho at 2.88–3.12 Å
Volume 120.8 Å³ per formula unit, formation energy -4.25 eV per formula unit

---

### ErGa6
Space group P1 (No. 1), 14 atoms in the conventional cell
Cell: a = 5.725 Å, b = 5.755 Å, c = 7.985 Å, α = 90.67 °, β = 90.78 °, γ = 96.50 °
Er ×1 at 0.0059 0.5248 0.8900; neighbours 13 Ga at 2.92–3.60 Å, 3 Er at 3.67–4.32 Å
Er ×1 at 0.5922 0.9029 0.0649; neighbours 13 Ga at 2.92–3.48 Å, 3 Er at 3.67–4.32 Å
Ga ×1 at 0.1098 0.7293 0.2305; neighbours 6 Ga at 2.55–2.86 Å, 3 Er at 2.98–3.48 Å
Ga ×1 at 0.4579 0.3983 0.0562; neighbours 5 Ga at 2.63–3.01 Å, 4 Er at 2.92–3.43 Å
Ga ×1 at 0.3464 0.1409 0.3881; neighbours 5 Ga at 2.71–2.93 Å, 1 Er at 3.31 Å
Ga ×1 at 0.8494 0.9970 0.7396; neighbours 6 Ga at 2.65–2.81 Å, 3 Er at 3.03–3.28 Å
Ga ×1 at 0.8198 0.3829 0.5580; neighbours 6 Ga at 2.61–2.75 Å, 1 Er at 2.92 Å
Ga ×1 at 0.8072 0.9678 0.4084; neighbours 7 Ga at 2.60–2.93 Å, 1 Er at 2.99 Å
Ga ×1 at 0.1121 0.0591 0.0150; neighbours 5 Ga at 2.58–2.81 Å, 4 Er at 2.99–3.21 Å
Ga ×1 at 0.1508 0.7347 0.5695; neighbours 8 Ga at 2.61–2.89 Å, 1 Er at 2.93 Å
Ga ×1 at 0.4951 0.6046 0.3813; neighbours 8 Ga at 2.60–3.01 Å, 1 Er at 3.09 Å
Ga ×1 at 0.8548 0.3366 0.2181; neighbours 6 Ga at 2.55–3.01 Å, 2 Er at 2.95–3.00 Å
Ga ×1 at 0.5113 0.6039 0.7451; neighbours 6 Ga at 2.66–2.91 Å, 3 Er at 3.06–3.13 Å
Ga ×1 at 0.3873 0.1172 0.7354; neighbours 6 Ga at 2.75–3.01 Å, 2 Er at 3.18–3.60 Å
Volume 130.7 Å³ per formula unit, formation energy -2.00 eV per formula unit